Polymorphs of Na3V3O8 (calculated, from a machine-learned potential, ±7 meV/atom)

a) P-1, 176.0 Å³ per formula unit, energy above the lowest 10 meV/atom; a = 5.438 Å, b = 8.606 Å, c = 8.811 Å, α = 65.8 °, β = 73.0 °, γ = 72.5 °
   Na: 7 O at 2.24–3.04 Å
   V: 4 to 6 O at 1.65–2.04 Å
   O: 1 to 2 V at 1.65–2.04 Å, 2 to 3 Na at 2.24–3.04 Å

b) C2/m, 175.0 Å³ per formula unit, energy above the lowest 0 meV/atom; a = 8.978 Å, b = 5.610 Å, c = 6.951 Å, β = 91.5 °
   Na: 6 O at 2.23–2.87 Å
   V: 4 to 6 O at 1.65–2.02 Å
   O: 1 to 2 V at 1.65–2.02 Å, 1 to 3 Na at 2.23–2.87 Å